Crystal structures (calculated, machine-learned potential, ±0.07 eV/atom)

Pa3Ge
Space group Pm-3m (No. 221), 4 atoms in the conventional cell
Cell: a = 4.484 Å
Pa ×3 at 0.0000 0.5000 0.0000; neighbours 4 Ge at 3.17 Å, 14 Pa at 3.17–4.48 Å
Ge ×1 at 0.5000 0.5000 0.5000; neighbours 12 Pa at 3.17 Å
Volume 90.1 Å³ per formula unit, formation energy -0.373 eV/atom

---

FeP2O7
Space group P2_1/c (No. 14), 40 atoms in the conventional cell
Cell: a = 6.994 Å, b = 8.234 Å, c = 9.089 Å, β = 114.70 °
Fe ×4 at 0.7541 0.5882 0.8924; neighbours 6 O at 1.89–2.21 Å
P ×4 at 0.5325 0.2397 0.9530; neighbours 4 O at 1.50–1.61 Å
P ×4 at 0.9270 0.2042 0.2357; neighbours 4 O at 1.49–1.57 Å
O ×4 at 0.0206 0.9245 0.6334; neighbours 1 P at 1.52 Å, 2 Fe at 2.16–2.21 Å
O ×4 at 0.4755 0.1220 0.8143; neighbours 1 P at 1.51 Å, 1 Fe at 1.91 Å
O ×4 at 0.3532 0.2361 0.5014; neighbours 1 P at 1.51 Å, 1 Fe at 1.89 Å
O ×4 at 0.6331 0.3942 0.9325; neighbours 1 P at 1.50 Å, 1 Fe at 1.91 Å
O ×4 at 0.8971 0.1281 0.8063; neighbours 1 P at 1.57 Å
O ×4 at 0.0770 0.2431 0.1631; neighbours 1 P at 1.49 Å, 1 Fe at 2.02 Å
O ×4 at 0.2881 0.8553 0.8978; neighbours 2 P at 1.57–1.61 Å
Volume 118.9 Å³ per formula unit, formation energy -2.002 eV/atom

---

Na2Zn2Si2O7
Space group Ama2 (No. 40), 52 atoms in the conventional cell
Cell: a = 13.590 Å, b = 9.207 Å, c = 5.077 Å
Na ×4 at 0.7500 0.5367 0.5221; neighbours 6 O at 2.37–2.88 Å
Na ×4 at 0.0000 0.5000 0.5073; neighbours 8 O at 2.32–2.85 Å
Zn ×8 at 0.9200 0.7150 0.0565; neighbours 4 O at 1.89–2.05 Å
Si ×8 at 0.8596 0.8798 0.5492; neighbours 4 O at 1.61–1.66 Å
O ×8 at 0.8712 0.5366 0.1865; neighbours 1 Si at 1.61 Å, 1 Zn at 1.89 Å, 2 Na at 2.37–2.41 Å
O ×8 at 0.9376 0.7652 0.6820; neighbours 1 Si at 1.64 Å, 2 Zn at 1.97–2.05 Å, 2 Na at 2.73–2.85 Å
O ×8 at 0.8731 0.8883 0.2353; neighbours 1 Si at 1.61 Å, 1 Zn at 1.94 Å, 2 Na at 2.32–2.42 Å
O ×4 at 0.2500 0.6870 0.1254; neighbours 2 Si at 1.66 Å, 2 Na at 2.60–2.88 Å
Volume 158.8 Å³ per formula unit, formation energy -2.571 eV/atom